Relaxed crystal structures (calculated, ±0.7 kcal/mol per atom)

### Na4LaInSiP2O12
Space group P1 (No. 1), 126 atoms in the conventional cell
Cell: a = 9.191 Å, b = 9.203 Å, c = 21.940 Å, α = 89.51 °, β = 89.87 °, γ = 60.20 °
Na: neighbours 5 to 8 O at 2.17–3.05 Å
La: neighbours 7 to 8 O at 2.27–3.27 Å
In: neighbours 6 O at 2.03–2.38 Å
Si: neighbours 4 O at 1.60–1.66 Å
P: neighbours 4 O at 1.51–1.56 Å
O: neighbours 0 to 1 P at 1.51–1.56 Å, 0 to 1 In at 2.03–2.38 Å, 1 to 4 Na at 2.17–3.05 Å, 0 to 1 Si at 1.60–1.66 Å, 0 to 2 La at 2.27–3.27 Å
Volume 268.4 Å³ per formula unit, formation energy -1318 kcal/mol

### Mo13O33
Space group C2 (No. 5), 92 atoms in the conventional cell
Cell: a = 21.847 Å, b = 3.773 Å, c = 17.390 Å, β = 123.45 °
Mo ×4 at 0.9164 0.0003 0.3803; neighbours 6 O at 1.86–2.05 Å
Mo ×4 at 0.4631 0.5036 0.7122; neighbours 6 O at 1.76–2.21 Å
Mo ×4 at 0.2524 0.9952 0.8652; neighbours 6 O at 1.76–2.21 Å
Mo ×4 at 0.6297 0.0070 0.2316; neighbours 6 O at 1.77–2.18 Å
Mo ×4 at 0.6338 0.4919 0.9562; neighbours 6 O at 1.76–2.17 Å
Mo ×4 at 0.7966 0.0024 0.4726; neighbours 6 O at 1.77–2.17 Å
Mo ×2 at 0.5000 0.7504 0.0000; neighbours 4 O at 1.76 Å
O ×4 at 0.7231 0.4952 0.1004; neighbours 3 Mo at 1.96–2.17 Å
O ×4 at 0.5515 0.4997 0.8459; neighbours 2 Mo at 1.76–2.05 Å
O ×4 at 0.9128 0.5002 0.3748; neighbours 2 Mo at 1.89 Å
O ×4 at 0.5503 0.0035 0.2704; neighbours 3 Mo at 1.96–2.18 Å
O ×4 at 0.5736 0.4917 0.0167; neighbours 2 Mo at 1.76–2.09 Å
O ×4 at 0.5227 0.5020 0.6736; neighbours 2 Mo at 1.76–2.01 Å
O ×4 at 0.1756 0.9982 0.7509; neighbours 2 Mo at 1.76–2.05 Å
O ×4 at 0.8520 0.0007 0.4274; neighbours 2 Mo at 1.77–1.98 Å
O ×4 at 0.3932 0.5046 0.7676; neighbours 3 Mo at 1.94–2.21 Å
O ×4 at 0.6944 0.4932 0.9154; neighbours 2 Mo at 1.81–1.89 Å
O ×4 at 0.7075 0.0045 0.3487; neighbours 2 Mo at 1.79–1.95 Å
O ×2 at 0.0000 0.0001 0.5000; neighbours 2 Mo at 1.86 Å
O ×4 at 0.3199 0.9994 0.8203; neighbours 2 Mo at 1.77–2.01 Å
O ×4 at 0.5324 0.0065 0.1001; neighbours 2 Mo at 1.76–2.10 Å
O ×4 at 0.3785 0.5033 0.5948; neighbours 2 Mo at 1.85–1.88 Å
O ×4 at 0.3492 0.9942 0.0082; neighbours 3 Mo at 1.95–2.21 Å
O ×4 at 0.2228 0.5025 0.5194; neighbours 3 Mo at 1.95–2.17 Å
Volume 598.1 Å³ per formula unit, formation energy -2067 kcal/mol

### Sr2MgTi6N2O11
Space group Cm (No. 8), 44 atoms in the conventional cell
Cell: a = 15.053 Å, b = 3.857 Å, c = 9.434 Å, β = 99.21 °
Sr ×2 at 0.9510 0.5000 0.1951; neighbours 11 O at 2.62–3.36 Å
Sr ×2 at 0.5415 0.0000 0.7071; neighbours 5 O at 2.46–3.30 Å, 3 N at 3.11–3.23 Å
Mg ×2 at 0.7121 0.0000 0.9613; neighbours 2 O at 1.97–2.03 Å, 3 N at 2.05–2.10 Å
Ti ×2 at 0.8857 0.0000 0.8850; neighbours 5 O at 1.94–2.32 Å, 1 N at 2.05 Å, 1 Ti at 2.81 Å
Ti ×2 at 0.8231 0.0000 0.5882; neighbours 5 O at 1.92–2.20 Å, 1 N at 2.09 Å, 3 Ti at 2.81–2.85 Å
Ti ×2 at 0.7733 0.0000 0.2623; neighbours 6 O at 1.76–2.24 Å
Ti ×2 at 0.7392 0.5000 0.7464; neighbours 3 N at 1.96–2.13 Å, 3 O at 1.97–2.21 Å, 2 Ti at 2.85 Å
Ti ×2 at 0.6630 0.5000 0.4274; neighbours 6 O at 1.74–2.27 Å
Ti ×2 at 0.6164 0.5000 0.0867; neighbours 5 O at 1.82–2.35 Å, 1 N at 1.85 Å
N ×2 at 0.7588 0.0000 0.7683; neighbours 4 Ti at 1.96–2.09 Å, 1 Mg at 2.05 Å, 1 Sr at 3.23 Å
N ×2 at 0.6610 0.5000 0.9151; neighbours 2 Ti at 1.85–2.13 Å, 2 Mg at 2.10 Å, 2 Sr at 3.11 Å
O ×2 at 0.9395 0.0000 0.7066; neighbours 2 Ti at 1.92–1.98 Å, 2 Sr at 2.46 Å
O ×2 at 0.8731 0.0000 0.3876; neighbours 2 Ti at 1.76–2.15 Å, 2 Sr at 3.01 Å
O ×2 at 0.8259 0.0000 0.0972; neighbours 2 Ti at 1.86–2.32 Å, 1 Mg at 1.97 Å, 2 Sr at 2.75 Å
O ×2 at 0.8711 0.5000 0.8874; neighbours 3 Ti at 1.94–2.21 Å, 2 Sr at 2.96–3.30 Å
O ×2 at 0.8005 0.5000 0.5666; neighbours 4 Ti at 1.96–2.27 Å
O ×2 at 0.7371 0.5000 0.2565; neighbours 4 Ti at 2.00–2.22 Å, 1 Sr at 3.36 Å
O ×2 at 0.6985 0.0000 0.4309; neighbours 4 Ti at 2.00–2.20 Å
O ×2 at 0.6381 0.0000 0.1234; neighbours 3 Ti at 1.98–2.24 Å, 1 Mg at 2.03 Å, 1 Sr at 3.00 Å
O ×2 at 0.6265 0.5000 0.6079; neighbours 2 Ti at 1.87–1.97 Å, 2 Sr at 2.57 Å
O ×2 at 0.5623 0.5000 0.3074; neighbours 2 Ti at 1.74–2.35 Å, 2 Sr at 2.66 Å
O ×2 at 0.9948 0.0000 0.0309; neighbours 2 Ti at 1.82–1.97 Å, 2 Sr at 2.62 Å
Volume 270.3 Å³ per formula unit, formation energy -1486 kcal/mol

### MgCo4Cu2O8
Space group Imm2 (No. 44), 30 atoms in the conventional cell
Cell: a = 5.598 Å, b = 5.814 Å, c = 10.098 Å
Mg ×2 at 0.0000 0.5000 0.0352; neighbours 4 O at 1.90–1.94 Å
Co ×2 at 0.5000 0.5000 0.4894; neighbours 4 O at 1.94–2.02 Å
Co ×4 at 0.2428 0.0000 0.3143; neighbours 5 O at 1.92–2.05 Å
Co ×2 at 0.0000 0.5000 0.2919; neighbours 4 O at 1.81–2.01 Å
Cu ×4 at 0.5000 0.2584 0.1270; neighbours 4 O at 1.96–1.99 Å
O ×4 at 0.7391 0.5000 0.1554; neighbours 1 Mg at 1.90 Å, 2 Cu at 1.96 Å, 1 Co at 2.01 Å
O ×4 at 0.0000 0.7799 0.3692; neighbours 3 Co at 1.81–1.95 Å
O ×4 at 0.5000 0.2157 0.3888; neighbours 1 Mg at 1.94 Å, 3 Co at 1.94–2.05 Å
O ×4 at 0.7340 0.0000 0.1250; neighbours 2 Co at 1.92–2.02 Å, 2 Cu at 1.99 Å
Volume 164.3 Å³ per formula unit, formation energy -398 kcal/mol

* * *

Relaxed crystal structures (±0.05 eV per atom)

CdTlSb
Space group Pnma (No. 62), 12 atoms in the conventional cell
Cell: a = 8.379 Å, b = 4.851 Å, c = 8.216 Å
Tl ×4 at 0.0083 0.2500 0.6740
Cd ×4 at 0.3433 0.7500 0.5869
Sb ×4 at 0.3008 0.2500 0.4009
Volume 83.5 Å³ per formula unit, formation energy -0.20 eV per formula unit

---

Mn3CuAs2
Space group Pnma (No. 62), 24 atoms in the conventional cell
Cell: a = 13.016 Å, b = 3.769 Å, c = 7.434 Å
Mn ×4 at 0.3116 0.2500 0.6916
Mn ×4 at 0.3530 0.2500 0.3028
Mn ×4 at 0.3953 0.7500 0.9474
Cu ×4 at 0.4418 0.7500 0.5608
As ×4 at 0.2499 0.7500 0.5021
As ×4 at 0.5011 0.2500 0.7632
Volume 91.2 Å³ per formula unit, formation energy -1.43 eV per formula unit

---

Ta3Fe8Al
Space group P3m1 (No. 156), 12 atoms in the conventional cell
Cell: a = 4.797 Å, c = 7.796 Å
Ta ×1 at 0.6667 0.3333 0.4416
Ta ×1 at 0.6667 0.3333 0.0634
Ta ×1 at 0.0000 0.0000 0.9298
Al ×1 at 0.0000 0.0000 0.5588
Fe ×1 at 0.3333 0.6667 0.4999
Fe ×1 at 0.3333 0.6667 0.0036
Fe ×3 at 0.5019 0.0038 0.7501
Fe ×3 at 0.1637 0.3275 0.2509
Volume 155.4 Å³ per formula unit, formation energy -2.07 eV per formula unit
Same arrangement of atoms: Ta3Ni8Si, Zr3TiMn8, Nb3Fe8Si, Ta3Co8Si

---

CaH4B5O9
Space group P1 (No. 1), 76 atoms in the conventional cell
Cell: a = 6.492 Å, b = 6.506 Å, c = 19.672 Å, α = 89.94 °, β = 89.97 °, γ = 60.67 °
Ca: neighbours 8 O at 2.46–2.73 Å, 2 H at 2.47–2.59 Å
B: neighbours 3 to 4 O at 1.34–1.52 Å
H: neighbours 0 to 1 H at 0.74 Å, 0 to 1 Ca at 2.47–2.59 Å, 0 to 1 O at 0.97 Å
O: neighbours 1 to 2 B at 1.34–1.52 Å, 0 to 2 Ca at 2.46–2.73 Å, 0 to 1 H at 0.97 Å
Volume 181.1 Å³ per formula unit, formation energy -43.39 eV per formula unit

---

BaNb6HO16
Space group Immm (No. 71), 48 atoms in the conventional cell
Cell: a = 3.792 Å, b = 8.671 Å, c = 21.133 Å
Ba ×2 at 0.5000 0.0000 0.5000
Nb ×8 at 0.5000 0.8077 0.8706
Nb ×4 at 0.5000 0.5000 0.7397
H ×2 at 0.5000 0.5000 0.5000
O ×8 at 0.5000 0.6594 0.7941
O ×4 at 0.0000 0.5000 0.5845
O ×8 at 0.5000 0.6686 0.9316
O ×8 at 0.5000 0.6625 0.6548
O ×4 at 0.0000 0.5000 0.7112
Volume 347.4 Å³ per formula unit, formation energy -64.78 eV per formula unit

---

BaGd2Te4
Space group Pnma (No. 62), 28 atoms in the conventional cell
Cell: a = 13.641 Å, b = 4.457 Å, c = 16.222 Å
Ba ×4 at 0.7396 0.7500 0.8309
Gd ×4 at 0.5807 0.7500 0.0964
Gd ×4 at 0.0619 0.7500 0.8913
Te ×4 at 0.5908 0.7500 0.4219
Te ×4 at 0.7940 0.7500 0.1646
Te ×4 at 0.8698 0.7500 0.4710
Te ×4 at 0.9747 0.7500 0.7162
Volume 246.5 Å³ per formula unit, formation energy -12.56 eV per formula unit

---

CaBe2Ge2
Space group P4/nmm (No. 129), 10 atoms in the conventional cell, origin choice 2
Cell: a = 4.003 Å, c = 9.825 Å
Ca ×2 at 0.7500 0.7500 0.7456
Be ×2 at 0.2500 0.2500 0.8643
Be ×2 at 0.7500 0.2500 0.5000
Ge ×2 at 0.7500 0.2500 0.0000
Ge ×2 at 0.7500 0.7500 0.3677
Volume 78.7 Å³ per formula unit, formation energy -1.52 eV per formula unit

---

Mg2Zn
Space group P-3m1 (No. 164), 6 atoms in the conventional cell
Cell: a = 3.118 Å, c = 14.246 Å
Mg ×2 at 0.6667 0.3333 0.7762
Mg ×2 at 0.3333 0.6667 0.5921
Zn ×2 at 0.3333 0.6667 0.9308
Volume 60.0 Å³ per formula unit, formation energy 0.07 eV per formula unit
Same arrangement of atoms: Mg2Ga